Crystal structures of BaSrPrHfO6 (computed, ±7 meV/atom)

a) P222, 150.9 Å³ per formula unit, relative energy 4 meV/atom
   Ba: 12 O at 2.70–3.44 Å
   Sr: 8 to 12 O at 2.53–3.27 Å
   Pr: 6 O at 2.19–2.24 Å
   Hf: 6 O at 2.08–2.10 Å
   O: 1 Hf at 2.08–2.10 Å, 1 Pr at 2.19–2.24 Å, 1 to 2 Sr at 2.53–3.27 Å, 1 to 3 Ba at 2.70–3.44 Å

b) F-43m, 154.0 Å³ per formula unit, relative energy 43 meV/atom
   Ba: 12 O at 3.01 Å
   Sr: 12 O at 3.01 Å
   Pr: 6 O at 2.19 Å
   Hf: 6 O at 2.07 Å
   O: 1 Hf at 2.07 Å, 1 Pr at 2.19 Å, 2 Ba at 3.01 Å, 2 Sr at 3.01 Å

c) P-1, 150.4 Å³ per formula unit, relative energy 0 meV/atom
   Ba: 12 O at 2.69–3.55 Å
   Sr: 9 O at 2.55–3.38 Å
   Pr: 6 O at 2.20–2.23 Å
   Hf: 6 O at 2.08–2.10 Å
   O: 1 Hf at 2.08–2.10 Å, 1 Pr at 2.20–2.23 Å, 2 Ba at 2.69–3.55 Å, 1 to 2 Sr at 2.55–3.38 Å

* * *

Crystal structures of BaSrPrTiO6 (±1.5 kcal/mol)

1) P222, 141.1 Å³ per formula unit, energy above the lowest 0.1 kcal/mol; a = 8.250 Å, b = 8.265 Å, c = 8.274 Å
   Ba: 12 O at 2.74–3.24 Å
   Sr: 12 O at 2.60–3.25 Å
   Pr: 6 O at 2.18–2.22 Å
   Ti: 6 O at 1.96–1.98 Å
   O: 1 Ti at 1.96–1.98 Å, 1 Pr at 2.18–2.22 Å, 1 to 3 Ba at 2.74–3.24 Å, 1 to 3 Sr at 2.60–3.25 Å

2) P-1, 140.9 Å³ per formula unit, energy above the lowest 0.0 kcal/mol; a = 5.847 Å, b = 5.848 Å, c = 8.243 Å, α = 90.1 °, β = 90.0 °, γ = 90.4 °
   Ba: 12 O at 2.78–3.32 Å
   Sr: 12 O at 2.62–3.24 Å
   Pr: 6 O at 2.19 Å
   Ti: 6 O at 1.96 Å
   O: 1 Ti at 1.96 Å, 1 Pr at 2.19 Å, 2 Sr at 2.62–3.24 Å, 2 Ba at 2.78–3.32 Å

3) F-43m, 142.2 Å³ per formula unit, energy above the lowest 2.9 kcal/mol; a = 8.285 Å
   Ba: 12 O at 2.93 Å
   Sr: 12 O at 2.93 Å
   Pr: 6 O at 2.19 Å
   Ti: 6 O at 1.96 Å
   O: 1 Ti at 1.96 Å, 1 Pr at 2.19 Å, 2 Sr at 2.93 Å, 2 Ba at 2.93 Å

* * *

Crystal structures of BaSrPrVO6

a) P-1, 141.9 Å³ per formula unit, relative energy 1.5 kcal/mol
   Ba: 12 O at 2.70–3.43 Å
   Sr: 12 O at 2.58–3.31 Å
   Pr: 6 O at 2.30 Å
   V: 6 O at 1.88–1.91 Å
   O: 1 V at 1.88–1.91 Å, 1 Pr at 2.30 Å, 2 Sr at 2.58–3.31 Å, 2 Ba at 2.70–3.43 Å
b) F-43m, 143.3 Å³ per formula unit, relative energy 6.1 kcal/mol
   Ba: 12 O at 2.94 Å
   Sr: 12 O at 2.94 Å
   Pr: 6 O at 2.27 Å
   V: 6 O at 1.88 Å
   O: 1 V at 1.88 Å, 1 Pr at 2.27 Å, 2 Ba at 2.94 Å, 2 Sr at 2.94 Å
c) P1, 143.3 Å³ per formula unit, relative energy 0.0 kcal/mol
   Ba: 12 O at 2.68–3.40 Å
   Sr: 8 to 12 O at 2.49–3.37 Å
   Pr: 6 O at 2.17–2.50 Å
   V: 6 O at 1.78–2.10 Å
   O: 1 V at 1.78–2.10 Å, 1 Pr at 2.17–2.50 Å, 0 to 3 Sr at 2.49–3.37 Å, 1 to 3 Ba at 2.68–3.40 Å

* * *

Crystal structures of BaSrSi4 (±4 kJ/mol)

1) Pnma, 162.9 Å³ per formula unit, energy above the lowest 32.0 kJ/mol
   Ba: 9 Si at 3.31–3.49 Å, 6 Sr at 4.24–4.80 Å, 4 Ba at 4.64–5.37 Å
   Sr: 10 Si at 3.29–3.53 Å, 6 Ba at 4.24–4.80 Å, 2 Sr at 4.74 Å
   Si: 3 Si at 2.39–2.43 Å, 2 Ba at 3.31–3.44 Å, 3 Sr at 3.36–3.45 Å
   Si: 3 Si at 2.40–2.43 Å, 3 Ba at 3.32–3.49 Å, 1 Sr at 3.53 Å
   Si: 3 Si at 2.39 Å, 3 Sr at 3.29–3.45 Å, 2 Ba at 3.34–3.36 Å

2) C222_1, 143.5 Å³ per formula unit, energy above the lowest 0.0 kJ/mol
   Ba: 14 Si at 3.30–3.85 Å, 4 Sr at 4.03–4.06 Å, 2 Ba at 4.04 Å
   Sr: 8 Si at 3.25–3.35 Å, 4 Ba at 4.03–4.06 Å, 2 Sr at 4.03 Å
   Si: 3 Si at 2.39–2.41 Å, 2 Sr at 3.25–3.28 Å, 3 Ba at 3.30–3.85 Å
   Si: 3 Si at 2.41–2.43 Å, 2 Sr at 3.31–3.35 Å, 4 Ba at 3.33–3.85 Å

* * *

Crystal structures of BaSrSmBiO6 (±1.5 kcal/mol)

1) P222, 156.0 Å³ per formula unit, energy above the lowest 0.0 kcal/mol
   Ba: 12 O at 2.71–3.52 Å
   Sr: 8 to 12 O at 2.52–3.33 Å
   Sm: 6 O at 2.25–2.29 Å
   Bi: 6 O at 2.07–2.09 Å
   O: 1 Bi at 2.07–2.09 Å, 1 Sm at 2.25–2.29 Å, 1 to 2 Sr at 2.52–3.33 Å, 1 to 3 Ba at 2.71–3.52 Å
2) F-43m, 158.8 Å³ per formula unit, energy above the lowest 10.8 kcal/mol
   Ba: 12 O at 3.04 Å
   Sr: 12 O at 3.04 Å
   Sm: 6 O at 2.23 Å
   Bi: 6 O at 2.06 Å
   O: 1 Bi at 2.06 Å, 1 Sm at 2.23 Å, 2 Sr at 3.04 Å, 2 Ba at 3.04 Å

* * *

Crystal structures of BaSrSmMnO6 (±6 kJ/mol)

a) P-1, 135.7 Å³ per formula unit, energy above the lowest 0.0 kJ/mol; a = 5.770 Å, b = 5.781 Å, c = 8.138 Å, α = 89.9 °, β = 89.9 °, γ = 89.8 °
   Ba: 12 O at 2.77–3.10 Å
   Sr: 12 O at 2.69–3.10 Å
   Sm: 6 O at 2.19 Å
   Mn: 6 O at 1.89 Å
   O: 1 Mn at 1.89 Å, 1 Sm at 2.19 Å, 2 Sr at 2.69–3.10 Å, 2 Ba at 2.77–3.10 Å
b) F-43m, 136.0 Å³ per formula unit, energy above the lowest 2.9 kJ/mol; a = 8.163 Å
   Ba: 12 O at 2.89 Å
   Sr: 12 O at 2.89 Å
   Sm: 6 O at 2.19 Å
   Mn: 6 O at 1.89 Å
   O: 1 Mn at 1.89 Å, 1 Sm at 2.19 Å, 2 Sr at 2.89 Å, 2 Ba at 2.89 Å